Crystal structures (computed, ±0.05 eV per atom)

### Y3Pt2Ga9
Space group Immm (No. 71), 28 atoms in the conventional cell
Cell: a = 4.164 Å, b = 9.929 Å, c = 12.175 Å
Y ×2; neighbours 12 Ga at 3.17–3.19 Å, 4 Pt at 3.45 Å, 4 Y at 3.90–4.16 Å
Y ×4; neighbours 14 Ga at 3.02–3.72 Å, 2 Pt at 3.11 Å, 4 Y at 3.90–4.37 Å
Ga ×2; neighbours 4 Ga at 2.70 Å, 4 Y at 3.02 Å, 4 Pt at 3.04 Å
Ga ×8; neighbours 4 Ga at 2.50–2.65 Å, 1 Pt at 2.52 Å, 5 Y at 3.07–3.72 Å
Ga ×8; neighbours 2 Pt at 2.61 Å, 4 Ga at 2.62–2.70 Å, 4 Y at 3.08–3.62 Å
Pt ×4; neighbours 8 Ga at 2.52–3.04 Å, 4 Y at 3.11–3.45 Å
Volume 251.7 Å³ per formula unit, formation energy -10.82 eV per formula unit

---

### YbPtGa
Space group Pnma (No. 62), 12 atoms in the conventional cell
Cell: a = 6.822 Å, b = 4.360 Å, c = 7.599 Å
Yb ×4; neighbours 6 Pt at 2.89–3.52 Å, 6 Ga at 3.06–3.21 Å, 6 Yb at 3.52–4.36 Å
Ga ×4; neighbours 4 Pt at 2.57–2.64 Å, 6 Yb at 3.06–3.21 Å
Pt ×4; neighbours 4 Ga at 2.57–2.64 Å, 6 Yb at 2.89–3.52 Å
Volume 56.5 Å³ per formula unit, formation energy -2.94 eV per formula unit